Mixtures of solids and their lowest-energy products at 0 K (calculated, from a machine-learned potential)

CeBr3 + AsBr3: no products of lower energy found

Sm2O3 + Ce2O3: no products of lower energy found

TiBr4 + SbBr3: no products of lower energy found

Rb2Se + Sc: no products of lower energy found

3 SnF2 + 2 Ho -> 3 Sn + 2 HoF3
Formation energies (eV): SnF2 -7.07; Ho 0.00; Sn 0.00; HoF3 -17.65.
ΔE = 3×(0.00) + 2×(-17.65) − 3×(-7.07) − 2×(0.00) = -14.09 ± 0.2 eV

CdCl2 + Au: no products of lower energy found

B2O3 + Ag: no products of lower energy found

HoN + Ta3N5: no products of lower energy found

* * *

PbF2 + YbF3: no products of lower energy found
As2Te3 + EuTe: no products of lower energy found
EuS + Tb2S3: no products of lower energy found
HfSe2 + SnSe: no products of lower energy found
Tb2S3 + PtS2: no products of lower energy found
Pr2Te3 + MnTe: no products of lower energy found